Relaxed crystal structure (computed, ±3 kJ/mol per atom)

LiV6O7F5
Space group P1 (No. 1), 19 atoms in the conventional cell
Cell: a = 4.758 Å, b = 5.502 Å, c = 7.600 Å, α = 85.12 °, β = 89.00 °, γ = 87.56 °
Li ×1 at 0.4968 0.8447 0.1557; neighbours 2 F at 1.81 Å, 4 O at 2.08–2.19 Å
V ×1 at 0.9923 0.0000 0.9754; neighbours 4 O at 1.89–2.00 Å, 2 F at 2.10 Å, 1 V at 2.83 Å
V ×1 at 0.4539 0.4617 0.9913; neighbours 4 O at 1.85–1.99 Å, 2 F at 2.07–2.31 Å
V ×1 at 0.5465 0.2117 0.3349; neighbours 4 O at 1.87–1.98 Å, 2 F at 2.06–2.42 Å
V ×1 at 0.5207 0.8509 0.6699; neighbours 3 O at 1.88–2.02 Å, 3 F at 2.01–2.12 Å
V ×1 at 0.9917 0.6633 0.3375; neighbours 3 O at 1.88–2.01 Å, 3 F at 2.05–2.08 Å
V ×1 at 0.9965 0.3293 0.6682; neighbours 3 O at 1.88–1.98 Å, 3 F at 1.95–2.11 Å, 1 V at 2.83 Å
O ×1 at 0.1704 0.3031 0.8903; neighbours 3 V at 1.85–1.96 Å
O ×1 at 0.3208 0.4947 0.2384; neighbours 3 V at 1.95–1.99 Å, 1 Li at 2.17 Å
O ×1 at 0.3347 0.8018 0.9087; neighbours 3 V at 1.98–2.01 Å, 1 Li at 2.08 Å
O ×1 at 0.6792 0.1798 0.0895; neighbours 3 V at 1.95–1.98 Å, 1 Li at 2.09 Å
O ×1 at 0.6670 0.8744 0.4178; neighbours 3 V at 1.97–2.02 Å, 1 Li at 2.19 Å
O ×1 at 0.8217 0.0198 0.7513; neighbours 3 V at 1.88–1.98 Å
O ×1 at 0.8342 0.3747 0.4351; neighbours 3 V at 1.87–1.94 Å
F ×1 at 0.1690 0.9819 0.2300; neighbours 1 Li at 1.81 Å, 3 V at 2.08–2.42 Å
F ×1 at 0.1863 0.6560 0.5768; neighbours 3 V at 2.05–2.12 Å
F ×1 at 0.3299 0.1653 0.5714; neighbours 3 V at 1.96–2.06 Å
F ×1 at 0.6736 0.5160 0.7547; neighbours 3 V at 1.95–2.07 Å
F ×1 at 0.8161 0.6795 0.0909; neighbours 1 Li at 1.82 Å, 3 V at 2.06–2.31 Å
Volume 198.0 Å³ per formula unit, formation energy -4958 kJ/mol